Crystal structures (computed, machine-learned potential, ±0.03 eV/atom)

### BaMgCo2NdO5
Space group Pmm2 (No. 25), 10 atoms in the conventional cell
Cell: a = 3.739 Å, b = 4.110 Å, c = 9.419 Å
Ba ×1 at 0.0000 0.5000 0.3567
Nd ×1 at 0.0000 0.5000 0.9872
Mg ×1 at 0.0000 0.0000 0.6359
Co ×1 at 0.5000 0.0000 0.8630
Co ×1 at 0.5000 0.0000 0.1465
O ×1 at 0.0000 0.0000 0.8394
O ×1 at 0.0000 0.0000 0.1692
O ×1 at 0.5000 0.5000 0.8445
O ×1 at 0.5000 0.5000 0.1696
O ×1 at 0.5000 0.0000 0.5381
Volume 144.8 Å³ per formula unit, formation energy -2.097 eV/atom

### Ba2MgCo4Nd2O11
Space group P1 (No. 1), 20 atoms in the conventional cell
Cell: a = 3.452 Å, b = 8.168 Å, c = 9.680 Å, α = 82.59 °, β = 89.86 °, γ = 89.83 °
Ba ×1 at 0.5106 0.1337 0.1883
Ba ×1 at 0.5021 0.8810 0.7828
Nd ×1 at 0.4995 0.4689 0.6839
Nd ×1 at 0.5003 0.5308 0.3179
Mg ×1 at 0.8634 0.5067 0.9971
Co ×1 at 0.0289 0.2172 0.8999
Co ×1 at 0.0317 0.7907 0.0981
Co ×1 at 0.0004 0.8040 0.4831
Co ×1 at 0.0019 0.2146 0.5164
O ×1 at 0.9929 0.3967 0.1907
O ×1 at 0.9890 0.6107 0.8000
O ×1 at 0.0050 0.2557 0.7058
O ×1 at 0.0052 0.7714 0.2968
O ×1 at 0.5013 0.2302 0.4316
O ×1 at 0.5003 0.7199 0.5369
O ×1 at 0.5239 0.3282 0.9363
O ×1 at 0.5278 0.6814 0.0644
O ×1 at 0.0167 0.0072 0.0034
O ×1 at 0.9987 0.4701 0.4895
O ×1 at 0.0003 0.9807 0.5771
Volume 270.6 Å³ per formula unit, formation energy -2.317 eV/atom

### BaMgCo2NdO6
Space group Pmm2 (No. 25), 11 atoms in the conventional cell
Cell: a = 3.721 Å, b = 3.857 Å, c = 11.223 Å
Ba ×1 at 0.0000 0.5000 0.4532
Nd ×1 at 0.0000 0.5000 0.1370
Mg ×1 at 0.0000 0.5000 0.7385
Co ×1 at 0.5000 0.0000 0.6453
Co ×1 at 0.5000 0.0000 0.2820
O ×1 at 0.5000 0.0000 0.1034
O ×1 at 0.5000 0.0000 0.4593
O ×1 at 0.0000 0.0000 0.7330
O ×1 at 0.5000 0.5000 0.6668
O ×1 at 0.0000 0.0000 0.2646
O ×1 at 0.5000 0.5000 0.2671
Volume 161.1 Å³ per formula unit, formation energy -2.241 eV/atom